# Relaxed crystal structures (computed, from a machine-learned potential, ±5 kJ/mol per atom)

MgNbOF3
Space group Immm (No. 71), 12 atoms in the conventional cell
Cell: a = 4.155 Å, b = 4.412 Å, c = 7.873 Å
Mg ×2 at 0.0000 0.5000 0.0000
Nb ×2 at 0.5000 0.0000 0.0000
O ×2 at 0.0000 0.0000 0.0000
F ×4 at 0.5000 0.0000 0.7398
F ×2 at 0.5000 0.5000 0.0000
Volume 72.1 Å³ per formula unit, formation energy -1655 kJ/mol

---

ScHfGe4
Space group Amm2 (No. 38), 12 atoms in the conventional cell
Cell: a = 3.755 Å, b = 3.812 Å, c = 14.874 Å
Hf ×2 at 0.5000 0.5000 0.3953
Sc ×2 at 0.0000 0.0000 0.1034
Ge ×2 at 0.5000 0.5000 0.0591
Ge ×2 at 0.0000 0.0000 0.4417
Ge ×2 at 0.5000 0.0000 0.2508
Ge ×2 at 0.0000 0.5000 0.2498
Volume 106.4 Å³ per formula unit, formation energy -338 kJ/mol

---

MgPrTl
Space group P-62m (No. 189), 9 atoms in the conventional cell
Cell: a = 7.671 Å, c = 4.692 Å
Pr ×3 at 0.5761 0.0000 0.5000
Mg ×3 at 0.2440 0.0000 0.0000
Tl ×2 at 0.3333 0.6667 0.0000
Tl ×1 at 0.0000 0.0000 0.5000
Volume 79.7 Å³ per formula unit, formation energy -149 kJ/mol
Same arrangement of atoms: ZrRuP, MgDyTl, LuAgSi, TiOsP

* * *

# Relaxed crystal structure (±0.05 eV per atom)

### Ce2Ni17Si5
Space group I-4m2 (No. 119), 48 atoms in the conventional cell
Cell: a = 9.781 Å, c = 6.214 Å
Ce ×2; neighbours 16 Ni at 3.00–3.15 Å, 6 Si at 3.11–3.49 Å
Ce ×2; neighbours 18 Ni at 3.03–3.24 Å, 4 Si at 3.27 Å
Si ×8; neighbours 9 Ni at 2.32–2.41 Å, 2 Ce at 3.27–3.49 Å
Si ×2; neighbours 8 Ni at 2.53 Å, 2 Ce at 3.11 Å
Ni ×16; neighbours 2 Si at 2.32 Å, 8 Ni at 2.43–2.64 Å, 2 Ce at 3.03–3.15 Å
Ni ×16; neighbours 3 Si at 2.37–2.53 Å, 7 Ni at 2.41–2.64 Å, 2 Ce at 3.00–3.24 Å
Ni ×2; neighbours 4 Si at 2.41 Å, 8 Ni at 2.64 Å, 2 Ce at 3.11 Å
Volume 297.3 Å³ per formula unit, formation energy -11.22 eV per formula unit